Relaxed crystal structures (calculated, machine-learned potential, ±0.05 eV/atom)

CoHfN2
Space group P6_3/mmc (No. 194), 8 atoms in the conventional cell
Cell: a = 3.115 Å, c = 10.128 Å
Hf ×2; neighbours 6 N at 2.21 Å
Co ×2; neighbours 6 N at 2.19 Å
N ×4; neighbours 3 Co at 2.19 Å, 3 Hf at 2.21 Å
Volume 42.6 Å³ per formula unit, formation energy -0.665 eV/atom
Same arrangement of atoms: FeTiN2

Hf2CoNi
Space group Amm2 (No. 38), 8 atoms in the conventional cell
Cell: a = 4.112 Å, b = 3.188 Å, c = 9.709 Å
Hf ×2; neighbours 3 Co at 2.65–2.72 Å, 4 Ni at 2.66 Å, 10 Hf at 3.19–4.11 Å
Hf ×2; neighbours 4 Co at 2.66 Å, 3 Ni at 2.68 Å, 10 Hf at 3.19–4.11 Å
Co ×2; neighbours 2 Ni at 2.63 Å, 7 Hf at 2.65–2.72 Å, 2 Co at 3.19 Å
Ni ×2; neighbours 2 Co at 2.63 Å, 7 Hf at 2.66–2.70 Å
Volume 63.6 Å³ per formula unit, formation energy -0.460 eV/atom

Hf4CoP
Space group P4/mcc (No. 124), 12 atoms in the conventional cell
Cell: a = 6.316 Å, c = 5.340 Å
Hf ×8; neighbours 2 Co at 2.68 Å, 2 P at 2.74 Å, 11 Hf at 2.92–3.41 Å
Co ×2; neighbours 2 Co at 2.67 Å, 8 Hf at 2.68 Å
P ×2; neighbours 8 Hf at 2.74 Å
Volume 106.5 Å³ per formula unit, formation energy -0.663 eV/atom
Same arrangement of atoms: Hf4CuP, Zr4CoP, Hf4FeP, Zr4NiP